## Relaxed crystal structure (computed, from a machine-learned potential, ±5 kJ/mol per atom)

### Gd2AgGa
Space group Fm-3m (No. 225), 16 atoms in the conventional cell
Cell: a = 7.228 Å
Gd ×8 at 0.7500 0.7500 0.7500; neighbours 4 Ag at 3.13 Å, 4 Ga at 3.13 Å, 6 Gd at 3.61 Å
Ga ×4 at 0.0000 0.5000 0.5000; neighbours 8 Gd at 3.13 Å
Ag ×4 at 0.5000 0.0000 0.0000; neighbours 8 Gd at 3.13 Å
Volume 94.4 Å³ per formula unit, formation energy -181 kJ/mol
Same arrangement of atoms: LiYb2Cd, MgLa2Al, Eu2RhAg, Nd2HgPb